# Relaxed crystal structures (computed, ±0.03 eV per atom)

### Rb2PrCl5
Space group Pnma (No. 62), 32 atoms in the conventional cell
Cell: a = 12.931 Å, b = 8.865 Å, c = 8.083 Å
Rb ×8 at 0.3292 0.5063 0.4427; neighbours 9 Cl at 3.22–3.88 Å
Pr ×4 at 0.4947 0.7500 0.9274; neighbours 7 Cl at 2.75–2.85 Å
Cl ×8 at 0.0733 0.9569 0.3340; neighbours 2 Pr at 2.85 Å, 3 Rb at 3.43–3.88 Å
Cl ×4 at 0.8204 0.7500 0.3786; neighbours 1 Pr at 2.75 Å, 4 Rb at 3.32–3.38 Å
Cl ×4 at 0.0091 0.2500 0.0845; neighbours 1 Pr at 2.77 Å, 4 Rb at 3.22–3.26 Å
Cl ×4 at 0.2017 0.7500 0.6575; neighbours 1 Pr at 2.76 Å, 4 Rb at 3.22–3.26 Å
Volume 231.6 Å³ per formula unit, formation energy -20.27 eV per formula unit

---

### Pr3Si2S8Cl
Space group C2/c (No. 15), 56 atoms in the conventional cell
Cell: a = 15.371 Å, b = 7.628 Å, c = 10.897 Å, β = 96.63 °
Pr ×8 at 0.1927 0.1204 0.6867; neighbours 8 S at 2.87–3.07 Å, 1 Cl at 3.25 Å
Pr ×4 at 0.5000 0.1187 0.7500; neighbours 8 S at 2.85–3.35 Å, 1 Cl at 2.90 Å
Si ×8 at 0.3397 0.9695 0.4698; neighbours 4 S at 2.10–2.12 Å
S ×8 at 0.0636 0.6581 0.0532; neighbours 1 Si at 2.10 Å, 3 Pr at 2.87–3.35 Å
S ×8 at 0.1471 0.2497 0.1425; neighbours 1 Si at 2.10 Å, 3 Pr at 2.85–3.07 Å
S ×8 at 0.2864 0.4246 0.5843; neighbours 1 Si at 2.12 Å, 3 Pr at 2.89–3.03 Å
S ×8 at 0.3520 0.9105 0.6597; neighbours 1 Si at 2.10 Å, 3 Pr at 2.86–2.97 Å
Cl ×4 at 0.5000 0.4983 0.7500; neighbours 3 Pr at 2.90–3.25 Å
Volume 317.3 Å³ per formula unit, formation energy -25.09 eV per formula unit

---

### PrTeCl
Space group P4/nmm (No. 129), 6 atoms in the conventional cell, origin choice 2
Cell: a = 4.426 Å, c = 8.126 Å
Pr ×2 at 0.7500 0.7500 0.7601; neighbours 4 Cl at 2.95 Å, 5 Te at 3.22–3.29 Å
Te ×2 at 0.7500 0.7500 0.3639; neighbours 5 Pr at 3.22–3.29 Å
Cl ×2 at 0.7500 0.2500 0.0000; neighbours 4 Pr at 2.95 Å
Volume 79.6 Å³ per formula unit, formation energy -6.55 eV per formula unit


PtCl2
Space group Pnnm (No. 58), 6 atoms in the conventional cell
Cell: a = 3.639 Å, b = 10.977 Å, c = 3.405 Å
Pt ×2 at 0.0000 0.0000 0.5000
Cl ×4 at 0.8875 0.8635 0.0000
Volume 68.0 Å³ per formula unit, formation energy -1.30 eV per formula unit

---

Pt3Cl
Space group Fm-3m (No. 225), 16 atoms in the conventional cell
Cell: a = 6.303 Å
Pt ×8 at 0.7500 0.2500 0.7500
Pt ×4 at 0.0000 0.0000 0.0000
Cl ×4 at 0.5000 0.0000 0.0000
Volume 62.6 Å³ per formula unit, formation energy 2.74 eV per formula unit